## Crystal structures (computed, ±1.2 kcal/mol per atom)

Ca4Ir
Space group P-1 (No. 2), 10 atoms in the conventional cell
Cell: a = 6.118 Å, b = 7.183 Å, c = 7.856 Å, α = 103.67 °, β = 100.39 °, γ = 92.70 °
Ca ×2 at 0.6812 0.5649 0.1875; neighbours 2 Ir at 2.89–3.15 Å, 10 Ca at 3.26–4.26 Å
Ca ×2 at 0.2249 0.3785 0.3225; neighbours 1 Ir at 2.89 Å, 12 Ca at 3.48–4.39 Å
Ca ×2 at 0.2986 0.9122 0.6519; neighbours 2 Ir at 3.00 Å, 11 Ca at 3.66–4.40 Å
Ca ×2 at 0.1486 0.8456 0.1088; neighbours 3 Ir at 2.95–3.34 Å, 11 Ca at 3.49–4.11 Å
Ir ×2 at 0.5974 0.8390 0.9732; neighbours 1 Ir at 2.63 Å, 8 Ca at 2.89–3.34 Å
Volume 164.2 Å³ per formula unit, formation energy -12 kcal/mol

---

LiCa2Ir
Space group Fm-3m (No. 225), 16 atoms in the conventional cell
Cell: a = 7.049 Å
Li ×4 at 0.0000 0.0000 0.0000; neighbours 8 Ca at 3.05 Å
Ca ×8 at 0.2500 0.7500 0.2500; neighbours 4 Li at 3.05 Å, 4 Ir at 3.05 Å, 6 Ca at 3.52 Å
Ir ×4 at 0.0000 0.5000 0.0000; neighbours 8 Ca at 3.05 Å
Volume 87.6 Å³ per formula unit, formation energy -8 kcal/mol

---

CaMnIrO6
Space group Pc (No. 7), 18 atoms in the conventional cell
Cell: a = 5.162 Å, b = 5.272 Å, c = 9.005 Å, β = 124.92 °
Ca ×2 at 0.7640 0.1933 0.2512; neighbours 10 O at 2.25–3.02 Å
Mn ×2 at 0.0023 0.2556 0.9992; neighbours 6 O at 1.85–1.93 Å
Ir ×2 at 0.5020 0.2587 0.5003; neighbours 6 O at 1.89–1.94 Å
O ×2 at 0.6645 0.2416 0.7517; neighbours 1 Mn at 1.89 Å, 1 Ir at 1.91 Å, 2 Ca at 2.35–3.02 Å
O ×2 at 0.8420 0.9529 0.0412; neighbours 1 Ir at 1.93 Å, 1 Mn at 1.93 Å, 2 Ca at 2.49–2.52 Å
O ×2 at 0.2570 0.9546 0.4593; neighbours 1 Mn at 1.90 Å, 1 Ir at 1.94 Å, 2 Ca at 2.47–2.55 Å
O ×2 at 0.7466 0.4482 0.0437; neighbours 1 Mn at 1.88 Å, 1 Ir at 1.89 Å, 1 Ca at 2.26 Å
O ×2 at 0.1552 0.4569 0.4551; neighbours 1 Mn at 1.85 Å, 1 Ir at 1.90 Å, 1 Ca at 2.27 Å
O ×2 at 0.3313 0.7298 0.7481; neighbours 1 Mn at 1.89 Å, 1 Ir at 1.91 Å, 2 Ca at 2.25–2.97 Å
Volume 100.5 Å³ per formula unit, formation energy -308 kcal/mol